MgAu5 polymorphs (calculated, ±0.9 kcal/mol)

1) P-62m, 100.5 Å³ per formula unit, relative energy 0.0 kcal/mol; a = 4.965 Å, c = 4.705 Å
   Mg (0.000, 0.000, 0.500): 12 Au at 2.87 Å
   Au (0.333, 0.667, 0.500): 9 Au at 2.87 Å, 3 Mg at 2.87 Å
   Au (0.000, 0.669, 0.000): 10 Au at 2.84–2.88 Å, 2 Mg at 2.87 Å

2) R32, 100.5 Å³ per formula unit, relative energy 0.7 kcal/mol; a = 4.965 Å, c = 14.125 Å
   Mg (0.000, 0.000, 0.500): 12 Au at 2.87 Å
   Au (0.667, 0.001, 0.333): 10 Au at 2.86–2.89 Å, 2 Mg at 2.88 Å
   Au (0.333, 0.667, 0.499): 9 Au at 2.86–2.89 Å, 3 Mg at 2.87 Å


MgB6O16 polymorphs (±4 kcal/mol)

A) P2_1, 286.4 Å³ per formula unit, energy above the lowest 63.5 kcal/mol; a = 8.931 Å, b = 10.264 Å, c = 12.583 Å, β = 96.7 °
   Mg: 6 O at 2.01–2.26 Å
   B: 3 to 4 O at 1.32–1.55 Å
   O: 0 to 1 O at 1.30–1.45 Å, 0 to 3 B at 1.32–1.55 Å, 0 to 1 Mg at 2.01–2.26 Å

B) P2_1, 266.6 Å³ per formula unit, energy above the lowest 0.0 kcal/mol; a = 10.704 Å, b = 9.376 Å, c = 10.786 Å, β = 99.9 °
   Mg: 5 to 7 O at 1.96–2.42 Å
   B: 3 to 4 O at 1.32–1.54 Å
   O: 0 to 2 O at 1.27–1.50 Å, 0 to 3 B at 1.32–1.54 Å, 0 to 1 Mg at 1.96–2.42 Å


MgBO3 polymorphs (±3 kJ/mol)

1) P1, 54.2 Å³ per formula unit, relative energy 16.4 kJ/mol; a = 3.162 Å, b = 3.997 Å, c = 4.887 Å, α = 65.9 °, β = 74.6 °, γ = 79.8 °
   Mg: 6 O at 2.01–2.19 Å
   B: 3 O at 1.32–1.39 Å
   O: 1 B at 1.32–1.39 Å, 2 Mg at 2.01–2.19 Å
2) P2_1/c, 49.1 Å³ per formula unit, relative energy 0.0 kJ/mol; a = 3.132 Å, b = 10.182 Å, c = 12.357 Å, β = 94.2 °
   Mg: 6 O at 2.01–2.15 Å
   B: 3 O at 1.34–1.38 Å
   O: 0 to 2 B at 1.34–1.38 Å, 0 to 3 Mg at 2.01–2.15 Å


MgBe2Co4O8 polymorphs (±10 kJ/mol)

1) R-3m, 132.6 Å³ per formula unit, relative energy 0.0 kJ/mol; a = 5.651 Å, c = 14.388 Å
   Mg: 6 O at 2.01 Å
   Be: 4 O at 1.55–1.79 Å
   Co: 6 O at 1.95–2.11 Å
   O: 1 Be at 1.55–1.79 Å, 0 to 1 Mg at 2.01 Å, 3 Co at 1.95–2.11 Å
2) Imm2, 138.2 Å³ per formula unit, relative energy 99.3 kJ/mol; a = 5.500 Å, b = 5.625 Å, c = 8.936 Å
   Mg: 4 O at 1.85–1.93 Å
   Be: 4 O at 1.63–1.77 Å
   Co: 5 to 6 O at 1.86–2.24 Å, 0 to 1 Co at 2.58 Å
   O: 1 Be at 1.63–1.77 Å, 2 to 3 Co at 1.86–2.24 Å, 0 to 1 Mg at 1.85–1.93 Å
3) F-43m, 143.6 Å³ per formula unit, relative energy 753.4 kJ/mol; a = 8.313 Å
   Mg: 4 O at 1.84 Å
   Be: 4 O at 1.72–1.76 Å
   Co: 6 O at 1.96–2.31 Å, 3 Co at 2.38 Å
   O: 1 Be at 1.72–1.76 Å, 3 Co at 1.96–2.31 Å, 0 to 1 Mg at 1.84 Å


MgBi polymorphs (±7 meV/atom)

A) Cm, 53.5 Å³ per formula unit, relative energy 73 meV/atom
   Mg: 6 Bi at 3.05–3.48 Å, 6 Mg at 3.28–3.49 Å
   Mg: 8 Bi at 3.19–3.61 Å, 2 Mg at 3.46–3.49 Å
   Mg: 6 Bi at 2.98–3.33 Å, 4 Mg at 3.28 Å
   Bi: 6 Mg at 3.19–3.48 Å, 4 Bi at 3.30 Å
   Bi: 8 Mg at 2.98–3.38 Å
   Bi: 6 Mg at 3.09–3.61 Å, 4 Bi at 3.30 Å
B) Cm, 54.6 Å³ per formula unit, relative energy 122 meV/atom
   Mg: 5 Bi at 2.89–3.16 Å, 7 Mg at 3.20–3.52 Å
   Mg: 5 Bi at 3.04–3.14 Å, 7 Mg at 3.20–3.52 Å
   Mg: 5 Bi at 3.20–3.42 Å, 6 Mg at 3.38–3.52 Å
   Bi: 4 Mg at 3.07–3.11 Å, 5 Bi at 3.15–3.55 Å
   Bi: 6 Mg at 2.89–3.42 Å, 2 Bi at 3.52 Å
   Bi: 5 Mg at 3.14–3.20 Å, 5 Bi at 3.15–3.55 Å
C) Amm2, 54.2 Å³ per formula unit, relative energy 155 meV/atom
   Mg: 4 Bi at 2.99–3.06 Å, 8 Mg at 3.22–3.44 Å
   Mg: 6 Bi at 3.18–3.30 Å, 6 Mg at 3.22–3.44 Å
   Mg: 2 Bi at 3.08 Å, 8 Mg at 3.22–3.44 Å
   Bi: 6 Mg at 3.06–3.30 Å, 4 Bi at 3.30–3.44 Å
   Bi: 4 Mg at 2.99–3.08 Å, 2 Bi at 3.44 Å
   Bi: 2 Mg at 3.18 Å, 4 Bi at 3.30–3.44 Å
D) Fm-3m, 54.5 Å³ per formula unit, relative energy 39 meV/atom
   Mg: 6 Bi at 3.01 Å
   Bi: 6 Mg at 3.01 Å
E) Cm, 53.8 Å³ per formula unit, relative energy 115 meV/atom
   Mg: 6 Mg at 3.10–3.51 Å, 6 Bi at 3.15–3.30 Å
   Mg: 6 Mg at 3.10–3.51 Å, 6 Bi at 3.12–3.24 Å
   Mg: 4 Bi at 3.12–3.34 Å, 6 Mg at 3.18–3.51 Å
   Bi: 6 Mg at 3.12–3.34 Å, 4 Bi at 3.51 Å
   Bi: 4 Mg at 3.16–3.24 Å, 6 Bi at 3.29–3.51 Å
   Bi: 6 Mg at 3.12–3.30 Å, 4 Bi at 3.29–3.51 Å
F) Pmmn, 54.1 Å³ per formula unit, relative energy 0 meV/atom
   Mg: 5 Bi at 3.03–3.06 Å, 6 Mg at 3.39–3.41 Å
   Bi: 5 Mg at 3.03–3.06 Å, 2 Bi at 3.39 Å


MgBi2O4 polymorphs (±5 kJ/mol)

a) Fd-3m, 108.5 Å³ per formula unit, energy above the lowest 170.6 kJ/mol; a = 9.538 Å
   Mg: 4 O at 2.05 Å
   Bi: 6 O at 2.39 Å
   O: 1 Mg at 2.05 Å, 3 Bi at 2.39 Å

b) C2/m, 103.1 Å³ per formula unit, energy above the lowest 0.0 kJ/mol; a = 10.221 Å, b = 3.341 Å, c = 6.695 Å, β = 115.6 °
   Mg: 6 O at 2.04–2.19 Å
   Bi: 6 O at 2.12–2.67 Å
   O: 1 to 2 Mg at 2.04–2.19 Å, 3 Bi at 2.12–2.67 Å

c) P1, 105.4 Å³ per formula unit, energy above the lowest 27.0 kJ/mol; a = 3.642 Å, b = 9.111 Å, c = 12.712 Å, α = 89.8 °, β = 89.5 °, γ = 89.9 °
   Mg: 4 O at 1.95–2.03 Å
   Bi: 5 to 6 O at 2.06–2.87 Å
   O: 0 to 2 Mg at 1.95–2.03 Å, 2 to 4 Bi at 2.06–2.87 Å

d) Ima2, 110.5 Å³ per formula unit, energy above the lowest 64.1 kJ/mol; a = 6.272 Å, b = 9.285 Å, c = 7.591 Å
   Mg: 6 O at 2.04–2.34 Å
   Bi: 3 to 6 O at 2.03–2.92 Å
   O: 1 to 3 Bi at 2.03–2.92 Å, 1 to 2 Mg at 2.04–2.34 Å

e) P1, 107.3 Å³ per formula unit, energy above the lowest 36.6 kJ/mol; a = 5.589 Å, b = 7.412 Å, c = 10.489 Å, α = 81.9 °, β = 86.8 °, γ = 87.1 °
   Mg: 4 to 6 O at 1.90–2.32 Å
   Bi: 3 to 6 O at 2.03–2.84 Å
   O: 0 to 2 Mg at 1.90–2.32 Å, 1 to 3 Bi at 2.03–2.84 Å

f) P1, 108.2 Å³ per formula unit, energy above the lowest 50.7 kJ/mol; a = 6.606 Å, b = 6.635 Å, c = 20.906 Å, α = 83.4 °, β = 83.1 °, γ = 72.7 °
   Mg: 4 to 6 O at 1.95–2.57 Å
   Bi: 3 to 6 O at 2.03–2.88 Å
   O: 0 to 2 Mg at 1.95–2.57 Å, 1 to 3 Bi at 2.03–2.88 Å